Sc3OsC4 polymorphs (calculated, from a machine-learned potential, ±1.2 kcal/mol)

1) C2/m, 91.1 Å³ per formula unit, relative energy 0.0 kcal/mol; a = 12.745 Å, b = 4.476 Å, c = 6.618 Å, β = 105.1 °
   Sc (0.000, 0.500, 0.000): 8 C at 2.40 Å, 4 Os at 2.81 Å, 10 Sc at 3.24–4.15 Å
   Sc (0.000, 0.500, 0.500): 8 C at 2.40 Å, 4 Os at 2.76 Å, 10 Sc at 3.25–4.15 Å
   Sc (0.809, 0.000, 0.905): 6 C at 2.34–2.37 Å, 2 Os at 2.89 Å, 10 Sc at 3.14–4.15 Å
   Sc (0.808, 0.000, 0.404): 6 C at 2.33–2.37 Å, 2 Os at 2.86 Å, 10 Sc at 3.13–4.14 Å
   Os (1.000, 0.000, 0.256): 4 C at 2.19 Å, 8 Sc at 2.76–2.90 Å, 2 Os at 3.22–3.39 Å
   C (0.872, 0.338, 0.686): 1 C at 1.45 Å, 1 Os at 2.19 Å, 5 Sc at 2.33–2.40 Å
   C (0.871, 0.338, 0.186): 1 C at 1.45 Å, 1 Os at 2.19 Å, 5 Sc at 2.34–2.40 Å

2) Immm, 91.1 Å³ per formula unit, relative energy 0.0 kcal/mol; a = 3.307 Å, b = 4.478 Å, c = 12.309 Å
   Sc (0.500, 0.000, 0.500): 8 C at 2.40 Å, 4 Os at 2.78 Å, 10 Sc at 3.25–4.15 Å
   Sc (0.000, 0.000, 0.809): 6 C at 2.33–2.37 Å, 2 Os at 2.88 Å, 10 Sc at 3.14–4.15 Å
   Os (0.500, 0.000, 0.000): 4 C at 2.19 Å, 8 Sc at 2.78–2.88 Å, 2 Os at 3.31 Å
   C (0.500, 0.338, 0.872): 1 C at 1.45 Å, 1 Os at 2.19 Å, 5 Sc at 2.33–2.40 Å

* * *

Sc3P2 polymorphs (±0.8 kcal/mol)

a) Pnma, 92.8 Å³ per formula unit, energy above the lowest 0.0 kcal/mol
   Sc: 5 P at 2.59–2.73 Å, 9 Sc at 3.04–3.76 Å
   Sc: 5 P at 2.59–2.75 Å, 10 Sc at 3.04–3.76 Å
   Sc: 5 P at 2.65–3.01 Å, 11 Sc at 3.22–3.76 Å
   P: 7 Sc at 2.59–2.73 Å
   P: 8 Sc at 2.59–3.01 Å
b) Pnma, 93.4 Å³ per formula unit, energy above the lowest 1.3 kcal/mol
   Sc: 5 P at 2.66–3.17 Å, 10 Sc at 3.05–3.77 Å
   Sc: 5 P at 2.60–2.73 Å, 9 Sc at 3.05–3.70 Å
   Sc: 5 P at 2.66–2.70 Å, 11 Sc at 3.36–3.77 Å
   P: 7 Sc at 2.60–2.69 Å
   P: 8 Sc at 2.69–3.17 Å